Crystal structures (computed, ±1.2 kcal/mol per atom)

SbP2O7
Space group Pc (No. 7), 40 atoms in the conventional cell
Cell: a = 6.994 Å, b = 9.074 Å, c = 8.786 Å, β = 114.38 °
Sb ×2 at 0.2814 0.6418 0.6521; neighbours 6 O at 1.94–1.97 Å
Sb ×2 at 0.7240 0.1211 0.8119; neighbours 4 O at 1.97–2.22 Å
P ×2 at 0.0252 0.9204 0.7151; neighbours 4 O at 1.50–1.60 Å
P ×2 at 0.5921 0.5156 0.0037; neighbours 4 O at 1.47–1.60 Å
P ×2 at 0.3915 0.9513 0.4893; neighbours 4 O at 1.50–1.58 Å
P ×2 at 0.9775 0.4783 0.7954; neighbours 4 O at 1.45–1.61 Å
O ×2 at 0.1580 0.7804 0.7591; neighbours 1 P at 1.53 Å, 1 Sb at 1.97 Å
O ×2 at 0.1453 0.4850 0.7209; neighbours 1 P at 1.56 Å, 1 Sb at 1.94 Å
O ×2 at 0.9724 0.9594 0.5366; neighbours 1 P at 1.50 Å, 1 Sb at 2.15 Å
O ×2 at 0.1744 0.0470 0.8300; neighbours 2 P at 1.58 Å
O ×2 at 0.5151 0.6403 0.8710; neighbours 1 P at 1.55 Å, 1 Sb at 1.94 Å
O ×2 at 0.6507 0.3749 0.9525; neighbours 1 P at 1.47 Å
O ×2 at 0.4229 0.4939 0.5760; neighbours 1 P at 1.56 Å, 1 Sb at 1.94 Å
O ×2 at 0.5606 0.0326 0.9248; neighbours 1 P at 1.52 Å, 1 Sb at 1.97 Å
O ×2 at 0.4046 0.8026 0.5741; neighbours 1 P at 1.53 Å, 1 Sb at 1.96 Å
O ×2 at 0.4137 0.0771 0.6053; neighbours 1 P at 1.50 Å, 1 Sb at 2.22 Å
O ×2 at 0.7832 0.4009 0.6468; neighbours 2 P at 1.60 Å
O ×2 at 0.9190 0.6120 0.8555; neighbours 1 P at 1.45 Å
O ×2 at 0.8335 0.9214 0.7543; neighbours 1 P at 1.52 Å, 1 Sb at 2.11 Å
O ×2 at 0.0548 0.3481 0.9255; neighbours 1 P at 1.58 Å, 1 Sb at 1.97 Å
Volume 127.0 Å³ per formula unit, formation energy -486 kcal/mol

Hf2SiH
Space group I4/mcm (No. 140), 16 atoms in the conventional cell
Cell: a = 6.493 Å, c = 5.396 Å
Hf ×8 at 0.6639 0.1639 0.0000; neighbours 2 H at 2.02 Å, 4 Si at 2.78 Å
Si ×4 at 0.0000 0.0000 0.2500; neighbours 8 Hf at 2.78 Å
H ×4 at 0.0000 0.5000 0.2500; neighbours 4 Hf at 2.02 Å
Volume 56.9 Å³ per formula unit, formation energy -72 kcal/mol

Fe4OF7
Space group Cm (No. 8), 24 atoms in the conventional cell
Cell: a = 9.422 Å, b = 6.339 Å, c = 4.747 Å, β = 91.86 °
Fe ×2 at 0.5162 0.0000 0.5265; neighbours 1 O at 1.81 Å, 5 F at 1.98–2.20 Å
Fe ×2 at 0.9980 0.0000 0.5030; neighbours 6 F at 1.93–2.12 Å
Fe ×4 at 0.7460 0.7570 0.9911; neighbours 1 O at 1.97 Å, 5 F at 2.08–2.11 Å
O ×2 at 0.6558 0.0000 0.7979; neighbours 3 Fe at 1.81–1.97 Å
F ×2 at 0.1419 0.0000 0.8080; neighbours 3 Fe at 1.95–2.08 Å
F ×4 at 0.4025 0.7685 0.6847; neighbours 3 Fe at 1.98–2.12 Å
F ×4 at 0.5939 0.2380 0.3089; neighbours 3 Fe at 1.98–2.12 Å
F ×2 at 0.8569 0.0000 0.1983; neighbours 3 Fe at 1.93–2.09 Å
F ×2 at 0.3464 0.0000 0.1970; neighbours 3 Fe at 2.11–2.20 Å
Volume 141.7 Å³ per formula unit, formation energy -646 kcal/mol

NaSrCoBiO6
Space group F-43m (No. 216), 40 atoms in the conventional cell
Cell: a = 7.884 Å
Na ×4 at 0.2500 0.2500 0.7500; neighbours 12 O at 2.79 Å
Sr ×4 at 0.2500 0.2500 0.2500; neighbours 12 O at 2.79 Å
Co ×4 at 0.0000 0.0000 0.0000; neighbours 6 O at 1.89 Å
Bi ×4 at 0.0000 0.5000 0.0000; neighbours 6 O at 2.05 Å
O ×24 at 0.7606 0.0000 0.0000; neighbours 1 Co at 1.89 Å, 1 Bi at 2.05 Å, 2 Na at 2.79 Å, 2 Sr at 2.79 Å
Volume 122.5 Å³ per formula unit, formation energy -327 kcal/mol